Relaxed crystal structures (computed, from a machine-learned potential, ±0.7 kcal/mol per atom)

### Na12Mg4Ta2Si6S3O36
Space group Cc (No. 9), 252 atoms in the conventional cell
Cell: a = 15.519 Å, b = 8.958 Å, c = 21.709 Å, β = 90.23 °
Na: neighbours 6 to 8 O at 2.24–3.03 Å
Mg: neighbours 6 O at 1.92–2.46 Å
Ta: neighbours 6 O at 1.86–2.23 Å
Si: neighbours 4 O at 1.57–1.71 Å
S: neighbours 4 O at 1.45–1.50 Å
O: neighbours 0 to 1 Si at 1.57–1.71 Å, 0 to 1 Mg at 1.92–2.46 Å, 1 to 3 Na at 2.24–3.03 Å, 0 to 1 S at 1.45–1.50 Å, 0 to 1 Ta at 1.86–2.23 Å
Volume 754.5 Å³ per formula unit, formation energy -3773 kcal/mol

---

### Na12Mg10Ta2Si3S15O72
Space group P1 (No. 1), 114 atoms in the conventional cell
Cell: a = 8.679 Å, b = 8.704 Å, c = 21.886 Å, α = 89.74 °, β = 89.89 °, γ = 60.11 °
Na: neighbours 6 to 9 O at 2.21–3.03 Å
Mg: neighbours 6 O at 1.89–2.37 Å
Ta: neighbours 6 O at 1.79–2.08 Å
Si: neighbours 4 O at 1.58–1.78 Å
S: neighbours 4 O at 1.43–1.53 Å
O: neighbours 0 to 1 Si at 1.58–1.78 Å, 0 to 1 Mg at 1.89–2.37 Å, 0 to 3 Na at 2.21–3.03 Å, 0 to 1 S at 1.43–1.53 Å, 0 to 1 Ta at 1.79–2.08 Å
Volume 1433.4 Å³ per formula unit, formation energy -5939 kcal/mol

---

### Na3MgTa5Si6S3O36
Space group Cc (No. 9), 216 atoms in the conventional cell
Cell: a = 15.027 Å, b = 8.705 Å, c = 22.451 Å, β = 90.47 °
Na ×4 at 0.9182 0.9242 0.4885
Na ×4 at 0.3307 0.0134 0.1687
Na ×4 at 0.6811 0.9194 0.8396
Mg ×4 at 0.3313 0.9717 0.3108
Ta ×4 at 0.5066 0.4907 0.6396
Ta ×4 at 0.5047 0.4919 0.3578
Ta ×4 at 0.3398 0.0077 0.0208
Ta ×4 at 0.6663 0.0044 0.9830
Ta ×4 at 0.6664 0.9833 0.6903
Si ×4 at 0.1513 0.1307 0.7487
Si ×4 at 0.3309 0.7110 0.4102
Si ×4 at 0.4726 0.1267 0.4129
Si ×4 at 0.5265 0.1544 0.0826
Si ×4 at 0.6747 0.7268 0.0884
Si ×4 at 0.8082 0.1651 0.0873
S ×4 at 0.8580 0.1265 0.7477
S ×4 at 0.5050 0.2050 0.7499
S ×4 at 0.1921 0.1406 0.4160
O ×4 at 0.9002 0.0508 0.6968
O ×4 at 0.5119 0.2972 0.6952
O ×4 at 0.5839 0.5858 0.6940
O ×4 at 0.0924 0.9113 0.3081
O ×4 at 0.5081 0.6955 0.3027
O ×4 at 0.9040 0.9246 0.3033
O ×4 at 0.2404 0.1012 0.3638
O ×4 at 0.2996 0.7779 0.3490
O ×4 at 0.4301 0.0553 0.3563
O ×4 at 0.4096 0.8662 0.9727
O ×4 at 0.3514 0.1668 0.9640
O ×4 at 0.2243 0.9329 0.9709
O ×4 at 0.5945 0.1489 0.0285
O ×4 at 0.6449 0.8422 0.0355
O ×4 at 0.7717 0.0780 0.0290
O ×4 at 0.7517 0.8792 0.6462
O ×4 at 0.6849 0.1768 0.6496
O ×4 at 0.5702 0.9192 0.6430
O ×4 at 0.4103 0.3900 0.5957
O ×4 at 0.5942 0.3965 0.5941
O ×4 at 0.4947 0.6706 0.5937
O ×4 at 0.0966 0.0912 0.4105
O ×4 at 0.4191 0.5999 0.4062
O ×4 at 0.4938 0.3162 0.4042
O ×4 at 0.2427 0.9535 0.2449
O ×4 at 0.4243 0.8843 0.2468
O ×4 at 0.3597 0.2100 0.2423
O ×4 at 0.4379 0.0553 0.0706
O ×4 at 0.2642 0.1387 0.0717
O ×4 at 0.3052 0.8474 0.0783
O ×4 at 0.5701 0.9460 0.9300
O ×4 at 0.7514 0.9027 0.9337
O ×4 at 0.6910 0.1915 0.9231
O ×4 at 0.7666 0.0639 0.7527
O ×4 at 0.5846 0.1040 0.7525
O ×4 at 0.6556 0.8196 0.7478
Volume 734.2 Å³ per formula unit, formation energy -3353 kcal/mol